Crystal structures (computed, ±0.03 eV per atom)

Li3Ti2P3O12
Space group Ia-3d (No. 230), 160 atoms in the conventional cell
Cell: a = 11.734 Å
Li ×24 at 0.3750 0.0000 0.7500; neighbours 8 O at 2.31–2.45 Å
Ti ×16 at 0.2500 0.7500 0.7500; neighbours 6 O at 2.02 Å
P ×24 at 0.2500 0.8750 0.0000; neighbours 4 O at 1.54 Å
O ×96 at 0.2068 0.0905 0.7984; neighbours 1 P at 1.54 Å, 1 Ti at 2.02 Å, 2 Li at 2.31–2.45 Å
Volume 202.0 Å³ per formula unit, formation energy -55.29 eV per formula unit
Same arrangement of atoms: Er3Sc2Al3O12, Y3In2Ga3O12, Cd3Al2Ge3O12, Li3Ni2Ge3O12

LiTi2P3O12
Space group P-1 (No. 2), 72 atoms in the conventional cell
Cell: a = 8.412 Å, b = 8.727 Å, c = 14.241 Å, α = 96.84 °, β = 92.09 °, γ = 115.46 °
Li ×2 at 0.7424 0.9785 0.5573; neighbours 5 O at 1.84–2.34 Å
Li ×2 at 0.1856 0.8070 0.9967; neighbours 5 O at 1.79–2.29 Å
Ti ×2 at 0.0956 0.0717 0.9239; neighbours 6 O at 1.75–2.42 Å, 1 Ti at 2.83 Å
Ti ×2 at 0.4736 0.4756 0.8340; neighbours 5 O at 1.73–2.00 Å
Ti ×2 at 0.5641 0.5925 0.4253; neighbours 5 O at 1.81–2.11 Å, 1 Ti at 2.79 Å
Ti ×2 at 0.9720 0.8667 0.6936; neighbours 6 O at 1.81–2.08 Å
P ×2 at 0.8766 0.5408 0.8260; neighbours 4 O at 1.47–1.63 Å, 1 P at 2.35 Å
P ×2 at 0.4457 0.1558 0.2835; neighbours 3 O at 1.55–1.71 Å
P ×2 at 0.4077 0.0401 0.6516; neighbours 4 O at 1.48–1.62 Å
P ×2 at 0.0515 0.3959 0.8491; neighbours 4 O at 1.48–1.64 Å, 1 P at 2.35 Å
P ×2 at 0.5442 0.7732 0.0050; neighbours 4 O at 1.46–1.58 Å
P ×2 at 0.0367 0.2436 0.4876; neighbours 4 O at 1.48–1.60 Å
O ×2 at 0.7071 0.4869 0.8692; neighbours 1 P at 1.48 Å, 1 Ti at 1.97 Å
O ×2 at 0.6191 0.6849 0.0740; neighbours 1 P at 1.58 Å, 2 Ti at 1.96–2.42 Å
O ×2 at 0.5306 0.1453 0.7491; neighbours 1 O at 1.49 Å, 1 P at 1.62 Å
O ×2 at 0.5084 0.9275 0.6220; neighbours 2 P at 1.58–1.71 Å, 1 Li at 2.10 Å
O ×2 at 0.9290 0.6860 0.7726; neighbours 1 P at 1.47 Å, 1 Ti at 1.96 Å
O ×2 at 0.4615 0.9982 0.2066; neighbours 1 O at 1.49 Å, 1 P at 1.71 Å
O ×2 at 0.9579 0.8650 0.9460; neighbours 2 Ti at 1.75–1.99 Å, 1 Li at 2.29 Å
O ×2 at 0.4769 0.3714 0.4484; neighbours 2 Ti at 1.82–1.86 Å
O ×2 at 0.4991 0.4551 0.7138; neighbours 2 Ti at 1.73–1.98 Å
O ×2 at 0.2253 0.4444 0.8111; neighbours 1 P at 1.48 Å, 1 Ti at 2.00 Å
O ×2 at 0.1986 0.3313 0.5658; neighbours 1 P at 1.57 Å, 1 Ti at 1.81 Å
O ×2 at 0.7005 0.9548 0.0231; neighbours 1 P at 1.55 Å, 1 Li at 1.94 Å, 1 Ti at 1.96 Å
O ×2 at 0.5743 0.8363 0.4165; neighbours 1 P at 1.50 Å, 1 Ti at 2.11 Å, 1 Li at 2.29 Å
O ×2 at 0.9917 0.2522 0.9061; neighbours 1 P at 1.49 Å, 1 Li at 2.02 Å, 1 Ti at 2.14 Å
O ×2 at 0.2264 0.9249 0.6717; neighbours 1 P at 1.48 Å, 1 Ti at 2.02 Å
O ×2 at 0.2477 0.1071 0.2940; neighbours 1 P at 1.55 Å, 1 Ti at 1.97 Å, 1 Li at 2.34 Å
O ×2 at 0.0513 0.0813 0.4314; neighbours 1 P at 1.60 Å, 1 Ti at 1.91 Å, 1 Li at 2.02 Å
O ×2 at 0.0773 0.0367 0.7937; neighbours 2 Ti at 1.81–1.83 Å
O ×2 at 0.8703 0.1988 0.5328; neighbours 1 P at 1.48 Å, 1 Li at 1.84 Å
O ×2 at 0.3682 0.7595 0.0207; neighbours 1 P at 1.46 Å, 1 Li at 1.79 Å
O ×2 at 0.0339 0.5628 0.9040; neighbours 2 P at 1.63 Å, 1 Li at 2.19 Å
O ×2 at 0.0992 0.6203 0.2290; neighbours 2 P at 1.60–1.62 Å
O ×2 at 0.9275 0.6530 0.5953; neighbours 1 P at 1.53 Å, 1 Ti at 2.08 Å
O ×2 at 0.4515 0.3063 0.0987; neighbours 1 P at 1.56 Å, 1 Ti at 1.85 Å
Volume 233.2 Å³ per formula unit, formation energy -44.85 eV per formula unit

LiTiPO5
Space group P-1 (No. 2), 32 atoms in the conventional cell
Cell: a = 6.845 Å, b = 7.186 Å, c = 7.854 Å, α = 90.64 °, β = 91.62 °, γ = 117.21 °
Li ×2 at 0.6931 0.1821 0.5679; neighbours 5 O at 1.95–2.22 Å
Li ×2 at 0.7870 0.6990 0.9313; neighbours 5 O at 1.93–2.48 Å
Ti ×2 at 0.7507 0.9743 0.2346; neighbours 6 O at 1.70–2.14 Å
Ti ×2 at 0.7546 0.4777 0.2636; neighbours 6 O at 1.70–2.14 Å
P ×2 at 0.2676 0.2372 0.4082; neighbours 4 O at 1.52–1.55 Å
P ×2 at 0.7696 0.2460 0.9077; neighbours 4 O at 1.53 Å
O ×2 at 0.5532 0.0839 0.8229; neighbours 1 P at 1.53 Å, 1 Ti at 1.96 Å, 1 Li at 2.22 Å
O ×2 at 0.2746 0.2602 0.8372; neighbours 2 Ti at 1.70–2.14 Å, 1 Li at 1.93 Å
O ×2 at 0.7705 0.2618 0.3340; neighbours 2 Ti at 1.70–2.14 Å, 1 Li at 1.95 Å
O ×2 at 0.6432 0.8829 0.4769; neighbours 1 P at 1.55 Å, 1 Ti at 2.06 Å, 2 Li at 2.13–2.15 Å
O ×2 at 0.7663 0.6014 0.4864; neighbours 1 P at 1.52 Å, 1 Ti at 1.94 Å
O ×2 at 0.1330 0.8621 0.9746; neighbours 1 P at 1.53 Å, 1 Ti at 1.99 Å, 1 Li at 2.12 Å
O ×2 at 0.4239 0.3457 0.2644; neighbours 1 P at 1.53 Å, 1 Li at 2.00 Å, 1 Ti at 2.01 Å
O ×2 at 0.2595 0.5857 0.9892; neighbours 1 P at 1.54 Å, 1 Ti at 2.02 Å, 1 Li at 2.03 Å
O ×2 at 0.9190 0.3446 0.7585; neighbours 1 P at 1.53 Å, 1 Ti at 2.02 Å, 1 Li at 2.04 Å
O ×2 at 0.9466 0.9185 0.6809; neighbours 1 P at 1.52 Å, 1 Ti at 1.94 Å, 1 Li at 2.48 Å
Volume 85.8 Å³ per formula unit, formation energy -23.13 eV per formula unit

Li3Ti2P3O12
Space group P2_1/c (No. 14), 80 atoms in the conventional cell
Cell: a = 8.747 Å, b = 8.723 Å, c = 14.879 Å, β = 125.94 °
Li ×4 at 0.2313 0.0802 0.7856; neighbours 5 O at 1.92–2.35 Å
Li ×4 at 0.6001 0.7647 0.3196; neighbours 4 O at 1.90–1.99 Å
Li ×4 at 0.9888 0.7352 0.6836; neighbours 4 O at 1.88–2.02 Å
Ti ×4 at 0.1501 0.5406 0.8924; neighbours 6 O at 1.92–2.14 Å
Ti ×4 at 0.6413 0.4550 0.3889; neighbours 6 O at 1.92–2.09 Å
P ×4 at 0.4501 0.2456 0.9979; neighbours 4 O at 1.51–1.54 Å
P ×4 at 0.0457 0.3965 0.6507; neighbours 4 O at 1.52–1.55 Å
P ×4 at 0.7447 0.0954 0.3512; neighbours 4 O at 1.51–1.55 Å
O ×4 at 0.5350 0.8646 0.0769; neighbours 1 P at 1.53 Å, 1 Li at 1.92 Å, 1 Ti at 2.04 Å
O ×4 at 0.3809 0.6496 0.9361; neighbours 1 P at 1.51 Å, 1 Ti at 1.97 Å
O ×4 at 0.0980 0.9082 0.6660; neighbours 1 P at 1.54 Å, 2 Li at 1.88–2.08 Å, 1 Ti at 2.14 Å
O ×4 at 0.7692 0.5958 0.3375; neighbours 1 P at 1.52 Å, 1 Li at 1.99 Å, 1 Ti at 2.09 Å
O ×4 at 0.2631 0.3321 0.9187; neighbours 1 P at 1.54 Å, 1 Li at 1.99 Å, 1 Ti at 2.00 Å
O ×4 at 0.8770 0.4265 0.5316; neighbours 1 P at 1.52 Å, 1 Ti at 1.92 Å
O ×4 at 0.0285 0.2355 0.6871; neighbours 1 P at 1.54 Å, 2 Li at 2.02 Å, 1 Ti at 2.14 Å
O ×4 at 0.6063 0.9686 0.2722; neighbours 1 P at 1.55 Å, 2 Li at 1.93–2.09 Å, 1 Ti at 2.09 Å
O ×4 at 0.4287 0.1588 0.0796; neighbours 1 P at 1.53 Å, 1 Li at 1.90 Å, 1 Ti at 2.02 Å
O ×4 at 0.6499 0.2515 0.3188; neighbours 1 P at 1.52 Å, 1 Li at 1.94 Å, 1 Ti at 2.08 Å
O ×4 at 0.8203 0.0546 0.4694; neighbours 1 P at 1.51 Å, 1 Ti at 1.92 Å
O ×4 at 0.0398 0.5197 0.7236; neighbours 1 P at 1.55 Å, 2 Li at 1.94–2.35 Å, 1 Ti at 2.10 Å
Volume 229.8 Å³ per formula unit, formation energy -55.92 eV per formula unit

Li3Ti2P3O12
Space group P-1 (No. 2), 40 atoms in the conventional cell
Cell: a = 8.395 Å, b = 8.559 Å, c = 8.580 Å, α = 61.36 °, β = 62.65 °, γ = 63.01 °
Li ×2 at 0.8090 0.1869 0.9406; neighbours 4 O at 1.91–2.14 Å
Li ×2 at 0.2697 0.8475 0.6258; neighbours 5 O at 2.00–2.33 Å
Li ×2 at 0.6916 0.5758 0.3039; neighbours 4 O at 1.96–2.09 Å
Ti ×2 at 0.8605 0.8624 0.8551; neighbours 6 O at 1.92–2.09 Å
Ti ×2 at 0.6443 0.6455 0.6367; neighbours 6 O at 1.92–2.09 Å
P ×2 at 0.9466 0.2556 0.5233; neighbours 4 O at 1.53 Å
P ×2 at 0.5518 0.9765 0.2434; neighbours 4 O at 1.52–1.54 Å
P ×2 at 0.2506 0.5478 0.9506; neighbours 4 O at 1.52–1.56 Å
O ×2 at 0.8556 0.7359 0.5330; neighbours 1 P at 1.53 Å, 1 Ti at 1.92 Å
O ×2 at 0.6918 0.4803 0.8917; neighbours 1 P at 1.52 Å, 1 Ti at 2.07 Å, 1 Li at 2.14 Å
O ×2 at 0.9043 0.1197 0.7247; neighbours 1 P at 1.53 Å, 1 Li at 1.91 Å, 1 Ti at 2.06 Å
O ×2 at 0.4469 0.8824 0.6972; neighbours 1 P at 1.53 Å, 1 Li at 2.02 Å, 1 Ti at 2.07 Å
O ×2 at 0.7978 0.4462 0.5128; neighbours 1 P at 1.53 Å, 1 Li at 1.98 Å, 1 Ti at 2.05 Å
O ×2 at 0.9410 0.1911 0.3882; neighbours 1 P at 1.53 Å, 1 Li at 2.00 Å, 1 Ti at 2.09 Å
O ×2 at 0.7268 0.9575 0.0751; neighbours 1 P at 1.53 Å, 1 Li at 2.00 Å, 1 Ti at 2.05 Å
O ×2 at 0.5571 0.7840 0.3990; neighbours 1 P at 1.54 Å, 2 Li at 1.96–2.33 Å, 1 Ti at 2.09 Å
O ×2 at 0.4078 0.5649 0.7583; neighbours 1 P at 1.56 Å, 1 Ti at 2.04 Å, 2 Li at 2.09–2.12 Å
O ×2 at 0.8148 0.6048 0.0218; neighbours 1 P at 1.52 Å, 1 Ti at 2.07 Å, 1 Li at 2.08 Å
O ×2 at 0.8976 0.2558 0.0766; neighbours 1 P at 1.56 Å, 2 Li at 2.03–2.22 Å, 1 Ti at 2.04 Å
O ×2 at 0.6293 0.9552 0.8017; neighbours 1 P at 1.52 Å, 1 Ti at 1.92 Å
Volume 229.2 Å³ per formula unit, formation energy -55.64 eV per formula unit

LiTiP2O7
Space group P2_1/c (No. 14), 44 atoms in the conventional cell
Cell: a = 8.247 Å, b = 4.991 Å, c = 13.426 Å, β = 116.56 °
Li ×4 at 0.4159 0.2366 0.8019; neighbours 5 O at 2.08–2.37 Å
Ti ×4 at 0.2624 0.2599 0.5293; neighbours 6 O at 1.92–2.16 Å
P ×4 at 0.1799 0.7411 0.6501; neighbours 4 O at 1.50–1.60 Å
P ×4 at 0.6999 0.2682 0.1158; neighbours 4 O at 1.49–1.60 Å
O ×4 at 0.2494 0.4554 0.6610; neighbours 1 P at 1.52 Å, 1 Ti at 2.06 Å, 1 Li at 2.08 Å
O ×4 at 0.3195 0.9395 0.6484; neighbours 1 P at 1.53 Å, 1 Ti at 2.16 Å, 2 Li at 2.22–2.37 Å
O ×4 at 0.4731 0.8503 0.8874; neighbours 1 P at 1.53 Å, 1 Ti at 2.01 Å, 1 Li at 2.18 Å
O ×4 at 0.6840 0.5693 0.0956; neighbours 1 P at 1.52 Å, 1 Li at 2.13 Å, 1 Ti at 2.14 Å
O ×4 at 0.8469 0.2086 0.2408; neighbours 2 P at 1.60 Å
O ×4 at 0.7668 0.1231 0.0443; neighbours 1 P at 1.49 Å, 1 Ti at 2.03 Å
O ×4 at 0.0059 0.2131 0.4431; neighbours 1 P at 1.50 Å, 1 Ti at 1.92 Å
Volume 123.6 Å³ per formula unit, formation energy -30.16 eV per formula unit